# Crystal structures (computed, machine-learned potential, ±3 kJ/mol per atom)

Rb2KAuBr6
Space group Fm-3m (No. 225), 40 atoms in the conventional cell
Cell: a = 11.198 Å
K ×4 at 0.5000 0.0000 0.0000
Rb ×8 at 0.7500 0.7500 0.7500
Au ×4 at 0.5000 0.5000 0.0000
Br ×24 at 0.7313 0.0000 0.5000
Volume 351.1 Å³ per formula unit, formation energy -1050 kJ/mol
Same arrangement of atoms: Cs2AgYF6, Sr2TbZrO6, Rb2TlSbCl6, Ba2YSbO6

K2ScAuBr6
Space group Fm-3m (No. 225), 40 atoms in the conventional cell
Cell: a = 10.775 Å
K ×8 at 0.7500 0.2500 0.7500
Sc ×4 at 0.0000 0.5000 0.0000
Au ×4 at 0.5000 0.5000 0.0000
Br ×24 at 0.7430 0.0000 0.0000
Volume 312.7 Å³ per formula unit, formation energy -1434 kJ/mol
Same arrangement of atoms: Sr2GaReO6, Ba2GdReO6, K2AgCeF6, K2AgMoI6

K2TlAuBr6
Space group Fm-3m (No. 225), 40 atoms in the conventional cell
Cell: a = 10.879 Å
K ×8 at 0.2500 0.2500 0.2500
Tl ×4 at 0.0000 0.5000 0.0000
Au ×4 at 0.0000 0.5000 0.5000
Br ×24 at 0.7541 0.0000 0.0000
Volume 321.9 Å³ per formula unit, formation energy -909 kJ/mol
Same arrangement of atoms: Rb2HgPdF6, K2NaCuF6, Cs2LiTaBr6, Ba2VMoO6